Numbers of F neighbours of Cu, 580 sites with F alone (computed)

neighbours  share
6           67%
4           14%
5           12%
2           4%
other       2%


Relaxed crystal structures (±0.7 kcal/mol per atom)

### Li2Cu3F8
Space group P-1 (No. 2), 13 atoms in the conventional cell
Cell: a = 5.079 Å, b = 5.781 Å, c = 6.248 Å, α = 63.05 °, β = 86.95 °, γ = 67.70 °
Li ×2 at 0.3526 0.8342 0.0736; neighbours 4 F at 1.83–1.95 Å
Cu ×1 at 0.0000 0.5000 0.5000; neighbours 6 F at 1.90–2.34 Å
Cu ×1 at 0.0000 0.5000 0.0000; neighbours 6 F at 1.88–2.28 Å
Cu ×1 at 0.0000 0.0000 0.5000; neighbours 6 F at 1.92–2.24 Å
F ×2 at 0.7444 0.7604 0.1083; neighbours 2 Li at 1.87–1.95 Å, 2 Cu at 1.94–2.34 Å
F ×2 at 0.2128 0.7271 0.8856; neighbours 1 Li at 1.83 Å, 2 Cu at 1.88–2.24 Å
F ×2 at 0.2162 0.2320 0.3942; neighbours 3 Cu at 1.90–2.28 Å
F ×2 at 0.2152 0.7349 0.3788; neighbours 1 Li at 1.90 Å, 2 Cu at 1.93–1.95 Å
Volume 149.7 Å³ per formula unit, formation energy -669 kcal/mol

### Li2Cu3F9
Space group P-1 (No. 2), 28 atoms in the conventional cell
Cell: a = 5.778 Å, b = 7.515 Å, c = 7.732 Å, α = 104.58 °, β = 94.68 °, γ = 101.05 °
Li ×2 at 0.1030 0.4514 0.8382; neighbours 5 F at 1.90–2.15 Å
Li ×2 at 0.9259 0.8039 0.9826; neighbours 5 F at 1.90–2.24 Å
Cu ×2 at 0.5442 0.1790 0.9505; neighbours 5 F at 1.85–2.20 Å
Cu ×2 at 0.2474 0.0039 0.5005; neighbours 5 F at 1.88–2.32 Å
Cu ×2 at 0.2452 0.4943 0.4753; neighbours 5 F at 1.74–2.33 Å
F ×2 at 0.3222 0.3185 0.9128; neighbours 1 Cu at 1.85 Å, 2 Li at 1.90 Å
F ×2 at 0.8463 0.3333 0.9540; neighbours 1 Cu at 1.90 Å, 3 Li at 1.92–1.98 Å
F ×2 at 0.7245 0.9993 0.0017; neighbours 2 Cu at 1.95–1.97 Å, 2 Li at 2.03–2.24 Å
F ×2 at 0.0194 0.0167 0.6659; neighbours 2 Cu at 1.88–1.91 Å
F ×2 at 0.5211 0.0262 0.6651; neighbours 3 Cu at 1.90–2.20 Å
F ×2 at 0.2861 0.6126 0.7056; neighbours 1 Cu at 1.75 Å, 1 Li at 1.99 Å
F ×2 at 0.8111 0.6282 0.7520; neighbours 1 Cu at 1.74 Å, 1 Li at 1.91 Å
F ×2 at 0.3820 0.3221 0.5277; neighbours 3 Cu at 1.75–2.33 Å
F ×2 at 0.8970 0.3330 0.5752; neighbours 1 Cu at 1.77 Å, 1 Li at 2.15 Å
Volume 158.0 Å³ per formula unit, formation energy -666 kcal/mol


Median bond lengths in relaxed crystals

{"bond": "Cu–F", "neighbours": "2", "average length, median (Å)": "1.84", "average length, middle 80% (Å)": "1.81–1.94", "crystals": "16", "example": "Tl8Cu4F11"}
{"bond": "Cu–F", "neighbours": "3", "average length, median (Å)": "2.06", "average length, middle 80% (Å)": "2.01–2.09", "crystals": "4", "example": "Li6Cu5F14"}
{"bond": "Cu–F", "neighbours": "4", "average length, median (Å)": "1.90", "average length, middle 80% (Å)": "1.88–1.93", "crystals": "67", "example": "CuH2N2F4"}
{"bond": "Cu–F", "neighbours": "5", "average length, median (Å)": "2.00", "average length, middle 80% (Å)": "1.94–2.02", "crystals": "15", "example": "MgCu6OF11"}
{"bond": "Cu–F", "neighbours": "6", "average length, median (Å)": "2.01", "average length, middle 80% (Å)": "1.87–2.22", "crystals": "151", "example": "Li2CuMoF6"}


Crystal structures of Li4CuF7 (±8 kJ/mol)

1) P-1, 124.7 Å³ per formula unit, energy above the lowest 0.0 kJ/mol; a = 5.080 Å, b = 6.453 Å, c = 8.271 Å, α = 73.1 °, β = 74.3 °, γ = 82.9 °
   Li: 4 to 6 F at 1.76–2.35 Å
   Cu: 6 F at 1.85–1.92 Å
   F: 0 to 1 Cu at 1.85–1.92 Å, 2 to 4 Li at 1.76–2.35 Å

2) F-43m, 135.3 Å³ per formula unit, energy above the lowest 8.7 kJ/mol; a = 8.149 Å
   Li: 4 F at 1.74–1.86 Å
   Cu: 6 F at 1.89 Å
   F: 2 to 4 Li at 1.74–1.86 Å, 0 to 1 Cu at 1.89 Å


Crystal structures of MgCu6OF11 (±3 kcal/mol)

a) P1, 221.3 Å³ per formula unit, energy above the lowest 0.0 kcal/mol
   Mg: 6 F at 1.92–2.13 Å
   Cu: 3 to 6 F at 1.87–2.35 Å, 0 to 1 O at 1.83–1.92 Å, 0 to 1 Cu at 2.35 Å
   O: 4 Cu at 1.83–1.92 Å
   F: 1 to 4 Cu at 1.87–2.35 Å, 0 to 1 Mg at 1.92–2.13 Å
b) P1, 227.6 Å³ per formula unit, energy above the lowest 20.9 kcal/mol
   Mg: 5 F at 1.94–2.04 Å, 1 O at 1.99 Å
   Cu: 2 to 6 F at 1.84–2.29 Å, 0 to 1 O at 1.85–1.89 Å
   O: 3 Cu at 1.85–1.89 Å, 1 Mg at 1.99 Å
   F: 1 to 3 Cu at 1.84–2.29 Å, 0 to 1 Mg at 1.94–2.04 Å
c) P1, 220.1 Å³ per formula unit, energy above the lowest 10.0 kcal/mol
   Mg: 6 F at 1.88–2.27 Å
   Cu: 3 to 5 F at 1.86–2.36 Å, 0 to 1 O at 1.91–1.93 Å
   O: 4 Cu at 1.91–1.93 Å
   F: 1 to 3 Cu at 1.86–2.36 Å, 0 to 1 Mg at 1.88–2.27 Å


Crystal structures of Li3CuF4 (±7 meV/atom)

A) Pmn2_1, 85.5 Å³ per formula unit, relative energy 19 meV/atom
   Li: 4 F at 1.84–1.87 Å
   Li: 4 F at 1.85–1.88 Å
   Cu: 4 F at 2.08 Å
   F: 3 Li at 1.85 Å, 1 Cu at 2.08 Å
   F: 3 Li at 1.87 Å, 1 Cu at 2.09 Å
   F: 3 Li at 1.84 Å, 1 Cu at 2.08 Å

B) P6_3/mmc, 68.5 Å³ per formula unit, relative energy 0 meV/atom
   Li: 6 F at 1.99 Å
   Li: 6 F at 1.98–2.00 Å
   Cu: 6 F at 2.24 Å
   F: 3 Li at 1.98 Å, 3 Cu at 2.24 Å
   F: 6 Li at 1.99 Å